Crystal structures (computed, machine-learned potential, ±0.05 eV per atom)

Hf3Al
Space group P6_3/mmc (No. 194), 8 atoms in the conventional cell
Cell: a = 6.132 Å, c = 4.974 Å
Hf ×6 at 0.3407 0.1703 0.7500; neighbours 12 Hf at 3.00–4.30 Å, 4 Al at 3.03–3.07 Å
Al ×2 at 0.6667 0.3333 0.2500; neighbours 12 Hf at 3.03–3.07 Å
Volume 81.0 Å³ per formula unit, formation energy -0.95 eV per formula unit

Hf2Al3
Space group Fdd2 (No. 43), 40 atoms in the conventional cell
Cell: a = 9.491 Å, b = 13.726 Å, c = 5.494 Å
Hf ×16 at 0.8157 0.5529 0.4943; neighbours 9 Al at 2.82–3.15 Å, 7 Hf at 3.35–3.86 Å
Al ×8 at 0.5000 0.0000 0.8752; neighbours 4 Al at 2.64–2.68 Å, 6 Hf at 2.82–3.15 Å
Al ×16 at 0.3177 0.6356 0.5028; neighbours 4 Al at 2.64–2.76 Å, 6 Hf at 2.86–3.02 Å
Volume 89.5 Å³ per formula unit, formation energy -2.40 eV per formula unit

HfAl3
Space group I4/mmm (No. 139), 8 atoms in the conventional cell
Cell: a = 3.921 Å, c = 8.870 Å
Hf ×2 at 0.0000 0.0000 0.0000; neighbours 12 Al at 2.77–2.96 Å, 4 Hf at 3.92 Å
Al ×2 at 0.0000 0.0000 0.5000; neighbours 4 Hf at 2.77 Å, 8 Al at 2.96 Å
Al ×4 at 0.5000 0.0000 0.7500; neighbours 8 Al at 2.77–2.96 Å, 4 Hf at 2.96 Å
Volume 68.2 Å³ per formula unit, formation energy -1.71 eV per formula unit